# Crystal structures (computed, ±0.05 eV per atom)

### CuH12P3NO13
Space group P1 (No. 1), 60 atoms in the conventional cell
Cell: a = 7.906 Å, b = 8.797 Å, c = 10.225 Å, α = 99.71 °, β = 94.08 °, γ = 107.97 °
Cu ×1 at 0.0171 0.0023 0.0031; neighbours 5 O at 1.95–2.21 Å
Cu ×1 at 0.5006 0.5060 0.5045; neighbours 4 O at 1.79–1.83 Å
P ×1 at 0.0433 0.5103 0.7830; neighbours 4 O at 1.48–1.63 Å
P ×1 at 0.9648 0.5120 0.2311; neighbours 4 O at 1.48–1.60 Å
P ×1 at 0.1832 0.8209 0.1861; neighbours 4 O at 1.48–1.58 Å
P ×1 at 0.8421 0.1996 0.8315; neighbours 4 O at 1.47–1.57 Å
P ×1 at 0.3221 0.8144 0.9309; neighbours 4 O at 1.47–1.62 Å
P ×1 at 0.6808 0.2150 0.0759; neighbours 4 O at 1.45–1.59 Å
H ×1 at 0.7022 0.8107 0.9289; neighbours 1 O at 0.98 Å
H ×1 at 0.3061 0.2192 0.0897; neighbours 1 O at 0.98 Å
H ×1 at 0.8413 0.7211 0.8833; neighbours 1 O at 0.98 Å
H ×1 at 0.1558 0.2904 0.1412; neighbours 1 O at 0.98 Å
H ×1 at 0.1983 0.4900 0.5473; neighbours 1 O at 0.99 Å
H ×1 at 0.8083 0.5350 0.4704; neighbours 1 O at 0.99 Å
H ×1 at 0.7823 0.5289 0.6260; neighbours 1 O at 1.00 Å
H ×1 at 0.2210 0.4952 0.3921; neighbours 1 O at 1.00 Å
H ×1 at 0.3353 0.4089 0.6680; neighbours 1 O at 0.97 Å
H ×1 at 0.6622 0.5897 0.3367; neighbours 1 O at 0.97 Å
H ×1 at 0.4946 0.1922 0.4238
H ×1 at 0.6418 0.8211 0.6147
H ×1 at 0.5001 0.5589 0.1047
H ×1 at 0.4101 0.3133 0.8403
H ×1 at 0.5607 0.5900 0.0557
H ×1 at 0.3327 0.2864 0.8780
H ×1 at 0.8244 0.2053 0.6233; neighbours 1 O at 0.97 Å
H ×1 at 0.2405 0.8711 0.4141; neighbours 1 O at 1.05 Å
H ×1 at 0.5981 0.8062 0.3045; neighbours 1 N at 1.05 Å
H ×1 at 0.3360 0.1249 0.6131; neighbours 1 N at 1.02 Å
H ×1 at 0.4539 0.1729 0.3526
H ×1 at 0.5980 0.8085 0.6761
H ×1 at 0.7349 0.0348 0.1835; neighbours 1 O at 1.01 Å
H ×1 at 0.2410 0.0081 0.7329; neighbours 1 N at 1.02 Å
N ×1 at 0.6777 0.9256 0.3022; neighbours 1 H at 1.05 Å, 1 O at 1.21 Å
N ×1 at 0.2597 0.0193 0.6368; neighbours 2 H at 1.02 Å, 1 O at 1.28 Å
O ×1 at 0.9069 0.5922 0.7684; neighbours 1 P at 1.48 Å
O ×1 at 0.0903 0.4216 0.2556; neighbours 1 P at 1.48 Å
O ×1 at 0.0848 0.4191 0.6598; neighbours 1 P at 1.49 Å
O ×1 at 0.8992 0.5931 0.3456; neighbours 1 P at 1.48 Å
O ×1 at 0.9762 0.3771 0.8772; neighbours 2 P at 1.56–1.63 Å
O ×1 at 0.0454 0.6419 0.1409; neighbours 2 P at 1.58–1.60 Å
O ×1 at 0.2203 0.6220 0.8748; neighbours 2 P at 1.57–1.61 Å
O ×1 at 0.7988 0.3982 0.1232; neighbours 2 P at 1.56–1.60 Å
O ×1 at 0.2846 0.8381 0.3227; neighbours 1 H at 1.05 Å, 1 P at 1.52 Å
O ×1 at 0.7443 0.1819 0.6904; neighbours 1 H at 0.97 Å, 1 P at 1.55 Å
O ×1 at 0.0929 0.9422 0.1716; neighbours 1 P at 1.48 Å, 1 Cu at 1.99 Å
O ×1 at 0.9266 0.0758 0.8468; neighbours 1 P at 1.47 Å, 1 Cu at 1.99 Å
O ×1 at 0.3284 0.8171 0.0905; neighbours 2 P at 1.56–1.62 Å
O ×1 at 0.6858 0.1958 0.9190; neighbours 2 P at 1.57–1.59 Å
O ×1 at 0.5076 0.8516 0.9016; neighbours 1 P at 1.47 Å
O ×1 at 0.4998 0.1796 0.1107; neighbours 1 P at 1.45 Å
O ×1 at 0.2060 0.9082 0.8930; neighbours 1 P at 1.48 Å, 1 Cu at 2.21 Å
O ×1 at 0.7911 0.1124 0.1237; neighbours 1 H at 1.01 Å, 1 P at 1.54 Å
O ×1 at 0.8182 0.7978 0.9556; neighbours 2 H at 0.98 Å, 1 Cu at 1.95 Å
O ×1 at 0.1850 0.2220 0.0662; neighbours 2 H at 0.98 Å, 1 Cu at 1.95 Å
O ×1 at 0.7239 0.4860 0.5312; neighbours 2 H at 0.99 Å, 1 Cu at 1.83 Å
O ×1 at 0.2832 0.5365 0.4859; neighbours 2 H at 0.99 Å, 1 Cu at 1.82 Å
O ×1 at 0.4474 0.4012 0.6399; neighbours 1 H at 0.97 Å, 1 Cu at 1.79 Å
O ×1 at 0.5464 0.5945 0.3591; neighbours 1 H at 0.97 Å, 1 Cu at 1.80 Å
O ×1 at 0.7469 0.9964 0.4141; neighbours 1 N at 1.21 Å
O ×1 at 0.1891 0.8893 0.5464; neighbours 1 N at 1.28 Å
Volume 330.5 Å³ per formula unit, formation energy -36.69 eV per formula unit

---

### CuH6PNO5
Space group P2_1 (No. 4), 28 atoms in the conventional cell
Cell: a = 5.663 Å, b = 4.710 Å, c = 8.659 Å, β = 90.13 °
Cu ×2 at 0.2540 0.9849 0.5288; neighbours 5 O at 1.94–2.26 Å
P ×2 at 0.2210 0.4220 0.3042; neighbours 4 O at 1.52–1.56 Å
H ×2 at 0.2405 0.0628 0.0257; neighbours 1 N at 1.03 Å
H ×2 at 0.1569 0.8731 0.8694; neighbours 1 N at 1.02 Å
H ×2 at 0.4410 0.8858 0.9204; neighbours 1 N at 1.04 Å
H ×2 at 0.2479 0.7021 0.0302; neighbours 1 N at 1.04 Å
H ×2 at 0.1451 0.4234 0.6876; neighbours 1 O at 0.98 Å
H ×2 at 0.4181 0.3975 0.6824; neighbours 1 O at 0.98 Å
N ×2 at 0.2695 0.8810 0.9615; neighbours 4 H at 1.02–1.04 Å
O ×2 at 0.4173 0.2557 0.3918; neighbours 1 P at 1.56 Å, 2 Cu at 1.97–2.26 Å
O ×2 at 0.9793 0.2873 0.3482; neighbours 1 P at 1.56 Å, 1 Cu at 1.94 Å
O ×2 at 0.2271 0.7348 0.3481; neighbours 1 P at 1.52 Å, 1 Cu at 1.96 Å
O ×2 at 0.2558 0.3892 0.1302; neighbours 1 P at 1.53 Å
O ×2 at 0.2746 0.2872 0.6987; neighbours 2 H at 0.98 Å, 1 Cu at 2.05 Å
Volume 115.5 Å³ per formula unit, formation energy -17.72 eV per formula unit

---

### CuH6PNO5
Space group P2_1/c (No. 14), 56 atoms in the conventional cell
Cell: a = 8.599 Å, b = 7.499 Å, c = 7.357 Å, β = 94.45 °
Cu ×4 at 0.0387 0.6907 0.5659; neighbours 5 O at 1.92–2.34 Å
P ×4 at 0.1897 0.0471 0.6732; neighbours 4 O at 1.53–1.55 Å
H ×4 at 0.2077 0.4371 0.6514; neighbours 1 O at 0.99 Å
H ×4 at 0.2060 0.5652 0.8185; neighbours 1 O at 0.99 Å
H ×4 at 0.4702 0.1804 0.6031; neighbours 1 N at 1.04 Å
H ×4 at 0.4584 0.3244 0.4247; neighbours 1 N at 1.03 Å
H ×4 at 0.6257 0.2122 0.4785; neighbours 1 N at 1.02 Å
H ×4 at 0.5716 0.3737 0.6157; neighbours 1 N at 1.04 Å
N ×4 at 0.5310 0.2715 0.5296; neighbours 4 H at 1.02 Å
O ×4 at 0.2259 0.5623 0.6878; neighbours 2 H at 0.99 Å, 1 Cu at 2.02 Å
O ×4 at 0.1682 0.8946 0.5303; neighbours 1 P at 1.55 Å, 1 Cu at 1.92 Å
O ×4 at 0.3615 0.0521 0.7430; neighbours 1 P at 1.53 Å
O ×4 at 0.9152 0.5059 0.6720; neighbours 1 P at 1.54 Å, 2 Cu at 1.95–2.34 Å
O ×4 at 0.8541 0.7746 0.4206; neighbours 1 P at 1.54 Å, 1 Cu at 1.95 Å
Volume 118.2 Å³ per formula unit, formation energy -17.82 eV per formula unit

---

### CuH20N2S2O14
Space group P2_1/c (No. 14), 78 atoms in the conventional cell
Cell: a = 6.327 Å, b = 12.169 Å, c = 9.036 Å, β = 106.12 °
Cu ×2 at 0.0000 0.0000 0.0000; neighbours 6 O at 1.97–2.27 Å
H ×4 at 0.8037 0.3271 0.9185; neighbours 1 N at 1.02 Å
H ×4 at 0.6038 0.2946 0.7585; neighbours 1 N at 1.02 Å
H ×4 at 0.5453 0.3185 0.9250; neighbours 1 N at 1.03 Å
H ×4 at 0.6243 0.4233 0.8300; neighbours 1 N at 1.03 Å
H ×4 at 0.6734 0.0944 0.7682; neighbours 1 O at 0.97 Å
H ×4 at 0.8905 0.1265 0.7289; neighbours 1 O at 0.97 Å
H ×4 at 0.0640 0.0943 0.2624; neighbours 1 O at 0.98 Å
H ×4 at 0.0032 0.1854 0.1341; neighbours 1 O at 0.98 Å
H ×4 at 0.6837 0.9440 0.1048; neighbours 1 O at 0.98 Å
H ×4 at 0.6897 0.8583 0.9793; neighbours 1 O at 0.98 Å
S ×4 at 0.2595 0.1340 0.5792; neighbours 4 O at 1.46–1.49 Å
N ×4 at 0.6438 0.3410 0.8567; neighbours 4 H at 1.02 Å
O ×4 at 0.4058 0.2274 0.5682; neighbours 1 S at 1.49 Å
O ×4 at 0.2207 0.0656 0.4414; neighbours 1 S at 1.46 Å
O ×4 at 0.3713 0.0679 0.7161; neighbours 1 S at 1.48 Å
O ×4 at 0.0504 0.1784 0.5971; neighbours 1 S at 1.48 Å
O ×4 at 0.8234 0.1196 0.8129; neighbours 2 H at 0.97 Å, 1 Cu at 2.27 Å
O ×4 at 0.9698 0.1099 0.1580; neighbours 2 H at 0.98 Å, 1 Cu at 2.00 Å
O ×4 at 0.7159 0.9361 0.0055; neighbours 2 H at 0.98 Å, 1 Cu at 1.97 Å
Volume 334.2 Å³ per formula unit, formation energy -42.58 eV per formula unit

---

### CuH20N2S2O14
Space group P2_1 (No. 4), 78 atoms in the conventional cell
Cell: a = 5.738 Å, b = 12.872 Å, c = 9.358 Å, β = 106.22 °
Cu ×2 at 0.9691 0.5035 0.2361; neighbours 6 O at 1.78–2.47 Å
H ×2 at 0.7689 0.1542 0.2459; neighbours 1 N at 1.03 Å
H ×2 at 0.2314 0.8159 0.2777; neighbours 1 N at 1.02 Å
H ×2 at 0.5693 0.1843 0.0792; neighbours 1 N at 1.03 Å
H ×2 at 0.3821 0.8295 0.4592; neighbours 1 N at 1.02 Å
H ×2 at 0.4799 0.1199 0.2102; neighbours 1 N at 1.03 Å
H ×2 at 0.5272 0.8497 0.3313; neighbours 1 N at 1.03 Å
H ×2 at 0.6527 0.0603 0.1191; neighbours 1 N at 1.03 Å
H ×2 at 0.3107 0.9335 0.3480; neighbours 1 N at 1.03 Å
H ×2 at 0.6662 0.4033 0.0563; neighbours 1 O at 1.00 Å
H ×2 at 0.2986 0.6146 0.3713; neighbours 1 O at 0.99 Å
H ×2 at 0.9321 0.3692 0.0491; neighbours 1 O at 0.99 Å
H ×2 at 0.0650 0.6447 0.4242; neighbours 1 O at 0.99 Å
H ×2 at 0.0045 0.4047 0.5242; neighbours 1 O at 0.97 Å
H ×2 at 0.9128 0.5905 0.9022; neighbours 1 O at 0.97 Å
H ×2 at 0.9214 0.3271 0.4002; neighbours 1 O at 0.97 Å
H ×2 at 0.9710 0.6750 0.0255; neighbours 1 O at 0.97 Å
H ×2 at 0.7332 0.0068 0.3912; neighbours 1 H at 0.74 Å
H ×2 at 0.6582 0.0199 0.4412; neighbours 1 H at 0.74 Å
H ×2 at 0.6447 0.6389 0.1803; neighbours 1 O at 1.02 Å
H ×2 at 0.2623 0.3763 0.2926; neighbours 1 O at 0.98 Å
S ×2 at 0.2599 0.3350 0.8713; neighbours 4 O at 1.47–1.48 Å
S ×2 at 0.7492 0.6600 0.5845; neighbours 4 O at 1.47–1.49 Å
N ×2 at 0.6196 0.1302 0.1632; neighbours 4 H at 1.03 Å
N ×2 at 0.3620 0.8566 0.3538; neighbours 4 H at 1.02 Å
O ×2 at 0.4251 0.2439 0.9027; neighbours 1 S at 1.48 Å
O ×2 at 0.6332 0.7505 0.6313; neighbours 1 S at 1.47 Å
O ×2 at 0.1811 0.3522 0.7101; neighbours 1 S at 1.47 Å
O ×2 at 0.7699 0.5757 0.6956; neighbours 1 S at 1.48 Å
O ×2 at 0.3960 0.4254 0.9477; neighbours 1 S at 1.47 Å
O ×2 at 0.6059 0.6251 0.4362; neighbours 1 S at 1.47 Å
O ×2 at 0.0445 0.3140 0.9240; neighbours 1 S at 1.48 Å
O ×2 at 0.9986 0.6871 0.5782; neighbours 1 S at 1.49 Å
O ×2 at 0.8356 0.3888 0.1180; neighbours 2 H at 0.99 Å, 1 Cu at 1.87 Å
O ×2 at 0.1198 0.6236 0.3366; neighbours 2 H at 0.99 Å, 1 Cu at 1.89 Å
O ×2 at 0.9010 0.3996 0.4233; neighbours 2 H at 0.97 Å, 1 Cu at 2.32 Å
O ×2 at 0.9733 0.6005 0.0089; neighbours 2 H at 0.97 Å, 1 Cu at 2.47 Å
O ×2 at 0.6585 0.5614 0.2039; neighbours 1 H at 1.02 Å, 1 Cu at 1.88 Å
O ×2 at 0.2620 0.4486 0.2587; neighbours 1 H at 0.98 Å, 1 Cu at 1.78 Å
Volume 331.8 Å³ per formula unit, formation energy -35.40 eV per formula unit

---

### CuH12N4SeO4
Space group P2_1/c (No. 14), 88 atoms in the conventional cell
Cell: a = 8.192 Å, b = 9.804 Å, c = 10.584 Å, β = 114.40 °
Cu ×4 at 0.3234 0.2651 0.9266; neighbours 4 N at 1.97–2.11 Å, 1 O at 2.00 Å
H ×4 at 0.9758 0.8741 0.0924; neighbours 1 N at 1.03 Å
H ×4 at 0.5603 0.4218 0.6297
H ×4 at 0.4987 0.0223 0.1297
H ×4 at 0.1973 0.0186 0.9661; neighbours 1 N at 1.02 Å
H ×4 at 0.2034 0.0353 0.7572; neighbours 1 N at 1.02 Å
H ×4 at 0.0502 0.1588 0.7165; neighbours 1 N at 1.02 Å
H ×4 at 0.5786 0.3477 0.1395; neighbours 1 N at 1.02 Å
H ×4 at 0.4287 0.2960 0.1902; neighbours 1 N at 1.02 Å
H ×4 at 0.4041 0.4457 0.1149; neighbours 1 N at 1.02 Å
H ×4 at 0.1090 0.4713 0.8940; neighbours 1 N at 1.02 Å
H ×4 at 0.0229 0.3804 0.7525; neighbours 1 N at 1.02 Å
H ×4 at 0.1830 0.4907 0.7722; neighbours 1 N at 1.02 Å
Se ×4 at 0.7462 0.2711 0.9523; neighbours 4 O at 1.63–1.66 Å
N ×4 at 0.1544 0.1114 0.9204; neighbours 2 H at 1.02 Å, 1 N at 1.45 Å, 1 Cu at 2.03 Å
N ×4 at 0.1703 0.1249 0.7896; neighbours 2 H at 1.02 Å, 1 N at 1.45 Å, 1 Cu at 2.02 Å
N ×4 at 0.4436 0.3477 0.1120; neighbours 3 H at 1.02 Å, 1 Cu at 1.97 Å
N ×4 at 0.1396 0.4210 0.8225; neighbours 3 H at 1.02 Å, 1 Cu at 2.11 Å
O ×4 at 0.7928 0.1265 0.8965; neighbours 1 Se at 1.64 Å
O ×4 at 0.8064 0.2587 0.1202; neighbours 1 Se at 1.64 Å
O ×4 at 0.8429 0.4020 0.9176; neighbours 1 Se at 1.63 Å
O ×4 at 0.5268 0.2981 0.8727; neighbours 1 Se at 1.66 Å, 1 Cu at 2.00 Å
Volume 193.5 Å³ per formula unit, formation energy -8.51 eV per formula unit